Mixtures of solids and their lowest-energy products at 0 K (computed, machine-learned potential)

NbBr5 + BBr3: no products of lower energy found

RuS2 + EuS: no products of lower energy found

2 EuCl2 + TlCl ⟶ TlEu2Cl5
Formation energies (kJ/mol): EuCl2 -825.5; TlCl -202.5; TlEu2Cl5 -1865.9.
ΔE = 1×(-1865.9) − 2×(-825.5) − 1×(-202.5) ≈ -12 ± 6 kJ/mol